Relaxed crystal structure (calculated, ±0.03 eV/atom)

### MgCrO3
Space group Amm2 (No. 38), 10 atoms in the conventional cell
Cell: a = 3.007 Å, b = 5.496 Å, c = 8.713 Å
Mg ×2 at 0.0000 0.5000 0.8752; neighbours 5 O at 2.01–2.02 Å
Cr ×2 at 0.5000 0.0000 0.0231; neighbours 4 O at 1.71–1.84 Å
O ×2 at 0.0000 0.0000 0.1451; neighbours 2 Cr at 1.84 Å, 1 Mg at 2.01 Å
O ×4 at 0.5000 0.7372 0.9172; neighbours 1 Cr at 1.71 Å, 2 Mg at 2.02 Å
Volume 72.0 Å³ per formula unit, formation energy -2.310 eV/atom

Relaxed crystal structures (±0.05 eV/atom)

### Na2Ba2US4O2
Space group P-1 (No. 2), 11 atoms in the conventional cell
Cell: a = 6.331 Å, b = 6.702 Å, c = 6.741 Å, α = 81.25 °, β = 67.03 °, γ = 72.62 °
Ba ×2; neighbours 2 O at 2.76 Å, 6 S at 3.17–4.01 Å
Na ×2; neighbours 1 O at 2.37 Å, 5 S at 2.79–3.25 Å
U ×1; neighbours 2 O at 1.90 Å, 4 S at 2.65 Å
S ×2; neighbours 1 U at 2.65 Å, 2 Na at 2.79–2.84 Å, 3 Ba at 3.17–3.19 Å
S ×2; neighbours 1 U at 2.65 Å, 3 Na at 2.93–3.25 Å, 3 Ba at 3.18–4.01 Å
O ×2; neighbours 1 U at 1.90 Å, 1 Na at 2.37 Å, 2 Ba at 2.76 Å
Volume 251.1 Å³ per formula unit, formation energy -2.329 eV/atom

---

### CaInO3
Space group Pm (No. 6), 5 atoms in the conventional cell
Cell: a = 4.234 Å, b = 4.249 Å, c = 4.284 Å, β = 111.43 °
Ca ×1; neighbours 7 O at 2.33–2.77 Å
In ×1; neighbours 6 O at 2.10–2.18 Å
O ×1; neighbours 2 In at 2.10–2.18 Å, 2 Ca at 2.47 Å
O ×1; neighbours 2 In at 2.10–2.17 Å, 2 Ca at 2.41 Å
O ×1; neighbours 2 In at 2.13 Å, 3 Ca at 2.33–2.77 Å
Volume 71.8 Å³ per formula unit, formation energy -1.926 eV/atom

---

### Nb2C3N6
Space group C2 (No. 5), 22 atoms in the conventional cell
Cell: a = 9.710 Å, b = 5.130 Å, c = 5.914 Å, β = 120.09 °
Nb ×4; neighbours 6 N at 2.12–2.19 Å
C ×4; neighbours 2 N at 1.22 Å
C ×2; neighbours 2 N at 1.22 Å
N ×4; neighbours 1 C at 1.22 Å, 2 Nb at 2.12–2.19 Å
N ×4; neighbours 1 C at 1.22 Å, 2 Nb at 2.15–2.19 Å
N ×4; neighbours 1 C at 1.23 Å, 2 Nb at 2.19 Å
Volume 127.4 Å³ per formula unit, formation energy -0.026 eV/atom

---

### B3H5
Space group P2_1/c (No. 14), 96 atoms in the conventional cell
Cell: a = 10.859 Å, b = 6.809 Å, c = 12.854 Å, β = 123.52 °
B ×4; neighbours 2 H at 1.18–1.26 Å, 4 B at 1.74–1.92 Å
B ×4; neighbours 1 H at 1.19 Å, 5 B at 1.74–1.76 Å
B ×4; neighbours 4 H at 1.19–1.40 Å, 2 B at 1.84 Å
B ×4; neighbours 3 H at 1.18–1.34 Å, 3 B at 1.74–1.79 Å
B ×4; neighbours 3 H at 1.18–1.34 Å, 3 B at 1.74–1.79 Å
B ×4; neighbours 1 H at 1.18 Å, 5 B at 1.74–1.81 Å
B ×4; neighbours 2 H at 1.18–1.32 Å, 4 B at 1.74–1.91 Å
B ×4; neighbours 2 H at 1.18–1.33 Å, 4 B at 1.74–1.92 Å
B ×4; neighbours 2 H at 1.19–1.26 Å, 4 B at 1.74–1.91 Å
H ×4; neighbours 1 B at 1.19 Å
H ×4; neighbours 1 B at 1.18 Å
H ×4; neighbours 1 B at 1.19 Å
H ×4; neighbours 1 B at 1.19 Å
H ×4; neighbours 1 B at 1.18 Å
H ×4; neighbours 1 B at 1.18 Å
H ×4; neighbours 2 B at 1.32 Å
H ×4; neighbours 2 B at 1.34 Å
H ×4; neighbours 1 B at 1.18 Å
H ×4; neighbours 2 B at 1.26–1.40 Å
H ×4; neighbours 1 B at 1.18 Å
H ×4; neighbours 1 B at 1.18 Å
H ×4; neighbours 2 B at 1.26–1.40 Å
H ×4; neighbours 1 B at 1.20 Å
H ×4; neighbours 2 B at 1.32 Å
Volume 66.0 Å³ per formula unit, formation energy -0.042 eV/atom

---

### Mg6TiCr
Space group Amm2 (No. 38), 16 atoms in the conventional cell
Cell: a = 4.949 Å, b = 6.144 Å, c = 10.842 Å
Mg ×4; neighbours 8 Mg at 3.05–3.10 Å, 2 Cr at 3.08–3.15 Å, 2 Ti at 3.10–3.13 Å
Mg ×4; neighbours 8 Mg at 3.00–3.23 Å, 2 Cr at 3.04 Å, 2 Ti at 3.05 Å
Mg ×2; neighbours 2 Ti at 3.01 Å, 10 Mg at 3.02–3.21 Å
Mg ×2; neighbours 10 Mg at 3.00–3.23 Å, 2 Cr at 3.01 Å
Ti ×2; neighbours 10 Mg at 3.01–3.13 Å, 2 Cr at 3.07 Å
Cr ×2; neighbours 10 Mg at 3.01–3.15 Å, 2 Ti at 3.07 Å
Volume 164.8 Å³ per formula unit, formation energy 0.218 eV/atom

---

### WH18C6P2Cl2O4
Space group P2_1/c (No. 14), 132 atoms in the conventional cell
Cell: a = 10.360 Å, b = 11.379 Å, c = 15.714 Å, β = 128.97 °
P ×4; neighbours 1 O at 1.52 Å, 3 C at 1.78 Å
P ×4; neighbours 1 O at 1.52 Å, 3 C at 1.78 Å
H ×4; neighbours 1 C at 1.09 Å
H ×4; neighbours 1 C at 1.09 Å
H ×4; neighbours 1 C at 1.09 Å
H ×4; neighbours 1 C at 1.09 Å
H ×4; neighbours 1 C at 1.09 Å
H ×4; neighbours 1 C at 1.09 Å
H ×4; neighbours 1 C at 1.09 Å
H ×4; neighbours 1 C at 1.09 Å
H ×4; neighbours 1 C at 1.09 Å
H ×4; neighbours 1 C at 1.09 Å
H ×4; neighbours 1 C at 1.09 Å
H ×4; neighbours 1 C at 1.09 Å
H ×4; neighbours 1 C at 1.09 Å
H ×4; neighbours 1 C at 1.09 Å
H ×4; neighbours 1 C at 1.09 Å
H ×4; neighbours 1 C at 1.09 Å
H ×4; neighbours 1 C at 1.09 Å
H ×4; neighbours 1 C at 1.09 Å
W ×4; neighbours 4 O at 1.72–2.18 Å, 2 Cl at 2.39 Å
C ×4; neighbours 3 H at 1.09 Å, 1 P at 1.78 Å
C ×4; neighbours 3 H at 1.09 Å, 1 P at 1.78 Å
C ×4; neighbours 3 H at 1.09 Å, 1 P at 1.78 Å
C ×4; neighbours 3 H at 1.09 Å, 1 P at 1.79 Å
C ×4; neighbours 3 H at 1.09 Å, 1 P at 1.79 Å
C ×4; neighbours 3 H at 1.09 Å, 1 P at 1.78 Å
Cl ×4; neighbours 1 W at 2.39 Å
Cl ×4; neighbours 1 W at 2.39 Å
O ×4; neighbours 1 W at 1.72 Å
O ×4; neighbours 1 W at 1.72 Å
O ×4; neighbours 1 P at 1.52 Å, 1 W at 2.12 Å
O ×4; neighbours 1 P at 1.52 Å, 1 W at 2.18 Å
Volume 360.0 Å³ per formula unit, formation energy -0.649 eV/atom

---

### K2NaCoF6
Space group Fm-3m (No. 225), 40 atoms in the conventional cell
Cell: a = 8.070 Å
K ×8; neighbours 12 F at 2.86 Å
Na ×4; neighbours 6 F at 2.20 Å
Co ×4; neighbours 6 F at 1.83 Å
F ×24; neighbours 1 Co at 1.83 Å, 1 Na at 2.20 Å, 4 K at 2.86 Å
Volume 131.4 Å³ per formula unit, formation energy -2.755 eV/atom
Same arrangement of atoms: K2NaAsF6, K2HgYF6, Rb2CuEuCl6, Ba2YIrO6

---

### CrH18C6P3S6O6
Space group C2/c (No. 15), 160 atoms in the conventional cell
Cell: a = 13.883 Å, b = 11.003 Å, c = 12.688 Å, β = 97.19 °
Cr ×4; neighbours 6 S at 2.42–2.44 Å
P ×4; neighbours 2 O at 1.58 Å, 2 S at 1.99 Å
P ×8; neighbours 2 O at 1.57 Å, 2 S at 1.99 Å
H ×8; neighbours 1 C at 1.09 Å
H ×8; neighbours 1 C at 1.09 Å
H ×8; neighbours 1 C at 1.08 Å
H ×8; neighbours 1 C at 1.09 Å
H ×8; neighbours 1 C at 1.09 Å
H ×8; neighbours 1 C at 1.09 Å
H ×8; neighbours 1 C at 1.09 Å
H ×8; neighbours 1 C at 1.09 Å
H ×8; neighbours 1 C at 1.09 Å
C ×8; neighbours 3 H at 1.08 Å, 1 O at 1.45 Å
C ×8; neighbours 3 H at 1.09 Å, 1 O at 1.44 Å
C ×8; neighbours 3 H at 1.09 Å, 1 O at 1.44 Å
S ×8; neighbours 1 P at 1.99 Å, 1 Cr at 2.42 Å
S ×8; neighbours 1 P at 1.99 Å, 1 Cr at 2.43 Å
S ×8; neighbours 1 P at 1.99 Å, 1 Cr at 2.44 Å
O ×8; neighbours 1 C at 1.45 Å, 1 P at 1.58 Å
O ×8; neighbours 1 C at 1.44 Å, 1 P at 1.57 Å
O ×8; neighbours 1 C at 1.44 Å, 1 P at 1.58 Å
Volume 480.7 Å³ per formula unit, formation energy -0.598 eV/atom